Relaxed crystal structures (computed, ±0.07 eV/atom)

### La3AlN
Space group Pm-3m (No. 221), 5 atoms in the conventional cell
Cell: a = 5.083 Å
La ×3 at 0.0000 0.0000 0.5000; neighbours 2 N at 2.54 Å, 4 Al at 3.59 Å, 8 La at 3.59 Å
Al ×1 at 0.5000 0.5000 0.5000; neighbours 12 La at 3.59 Å
N ×1 at 0.0000 0.0000 0.0000; neighbours 6 La at 2.54 Å
Volume 131.3 Å³ per formula unit, formation energy -0.777 eV/atom
Same arrangement of atoms: Mn3GaN, Sm3AlC, Cr3PtN, MgCo3C

---

### BeSiN2
Space group P3m1 (No. 156), 4 atoms in the conventional cell
Cell: a = 2.872 Å, c = 4.672 Å
Be ×1 at 0.6667 0.3333 0.5190; neighbours 4 N at 1.73–1.85 Å
Si ×1 at 0.0000 0.0000 0.9826; neighbours 4 N at 1.67–1.78 Å
N ×1 at 0.6667 0.3333 0.1235; neighbours 3 Si at 1.78 Å, 1 Be at 1.85 Å
N ×1 at 0.0000 0.0000 0.6249; neighbours 1 Si at 1.67 Å, 3 Be at 1.73 Å
Volume 33.4 Å³ per formula unit, formation energy -1.222 eV/atom
Same arrangement of atoms: Cd2TeSe, CdMnS2, Li2IBr, ZnMnSe2

---

### BaCa2I6
Space group P2_1/c (No. 14), 36 atoms in the conventional cell
Cell: a = 8.318 Å, b = 7.643 Å, c = 23.894 Å, β = 96.39 °
Ba ×4 at 0.3042 0.4655 0.5850; neighbours 8 I at 3.42–3.86 Å
Ca ×4 at 0.2449 0.8866 0.7579; neighbours 6 I at 3.03–3.28 Å
Ca ×4 at 0.1255 0.4357 0.9138; neighbours 6 I at 3.03–3.25 Å
I ×4 at 0.4973 0.1785 0.7998; neighbours 2 Ca at 3.11–3.15 Å, 1 Ba at 3.46 Å
I ×4 at 0.3581 0.6970 0.8664; neighbours 2 Ca at 3.03–3.08 Å, 1 Ba at 3.57 Å
I ×4 at 0.4188 0.2414 0.9689; neighbours 1 Ca at 3.03 Å, 2 Ba at 3.42–3.48 Å
I ×4 at 0.0684 0.7500 0.4980; neighbours 2 Ca at 3.13–3.20 Å, 2 Ba at 3.46–3.86 Å
I ×4 at 0.1577 0.1229 0.6559; neighbours 2 Ca at 3.06–3.08 Å, 1 Ba at 3.42 Å
I ×4 at 0.9966 0.6366 0.6778; neighbours 3 Ca at 3.25–3.28 Å, 1 Ba at 3.80 Å
Volume 377.4 Å³ per formula unit, formation energy -1.890 eV/atom

---

### UB2C
Space group Pmma (No. 51), 8 atoms in the conventional cell
Cell: a = 5.994 Å, b = 3.508 Å, c = 4.103 Å
U ×2 at 0.2500 0.0000 0.7977; neighbours 4 C at 2.45 Å, 12 B at 2.73–2.98 Å, 8 U at 3.43–4.10 Å
B ×4 at 0.5982 0.5000 0.6602; neighbours 1 C at 1.51 Å, 2 B at 1.76–1.82 Å, 6 U at 2.73–2.98 Å
C ×2 at 0.5000 0.5000 0.0000; neighbours 2 B at 1.51 Å, 4 U at 2.45 Å
Volume 43.1 Å³ per formula unit, formation energy -0.520 eV/atom

---

Relaxed crystal structures (±0.05 eV/atom)

### BaCuN
Space group C2/c (No. 15), 36 atoms in the conventional cell
Cell: a = 14.411 Å, b = 5.550 Å, c = 9.437 Å, β = 103.12 °
Ba ×8; neighbours 4 N at 2.77–2.94 Å
Ba ×4; neighbours 4 N at 2.78–2.82 Å
Cu ×8; neighbours 2 N at 1.86–1.89 Å, 1 Cu at 2.48 Å
Cu ×4; neighbours 2 N at 1.89 Å, 2 Cu at 2.48 Å
N ×8; neighbours 2 Cu at 1.89 Å, 4 Ba at 2.77–2.94 Å
N ×4; neighbours 2 Cu at 1.86 Å, 4 Ba at 2.79–2.82 Å
Volume 61.2 Å³ per formula unit, formation energy -0.429 eV/atom

### TmOF
Space group P2_1/c (No. 14), 12 atoms in the conventional cell
Cell: a = 5.515 Å, b = 5.425 Å, c = 5.526 Å, β = 99.79 °
Tm ×4; neighbours 4 O at 2.20–2.25 Å, 3 F at 2.26–2.37 Å
O ×4; neighbours 4 Tm at 2.20–2.25 Å
F ×4; neighbours 3 Tm at 2.26–2.37 Å
Volume 40.7 Å³ per formula unit, formation energy -4.194 eV/atom